# Lowest-energy products of mixtures of solids, 0 K (calculated)

K2Te + Ga: no products of lower energy found
GeBr4 + YbBr3: no products of lower energy found
ThO2 + Li: no products of lower energy found
OsO2 + Lu2O3: no products of lower energy found
HfCl4 + UCl6: no products of lower energy found
3 Rb2Se + 5 TiSe2 = 5 RbSe + RbTi5Se8   -0.94 ± 0.7 eV


# Solid-state reactions, energies at 0 K

3 K2Te + Sr3N2 → 2 K3N + 3 SrTe   517 ± 50 kJ/mol
2 Rb2Se + ZrCl4 → 4 RbCl + ZrSe2   -473 ± 30 kJ/mol


# Crystal structures (±0.7 kcal/mol per atom)

KNaTe
Space group Pnma (No. 62), 12 atoms in the conventional cell
Cell: a = 8.479 Å, b = 5.067 Å, c = 9.201 Å
K ×4 at 0.9867 0.7500 0.3137
Na ×4 at 0.1462 0.2500 0.0733
Te ×4 at 0.2765 0.2500 0.3926
Volume 98.8 Å³ per formula unit, formation energy −82 kcal/mol

---

SbOF
Space group Pna2_1 (No. 33), 12 atoms in the conventional cell
Cell: a = 5.887 Å, b = 7.778 Å, c = 4.437 Å
Sb ×4 at 0.2011 0.0722 0.4001
O ×4 at 0.1036 0.9148 0.7197
F ×4 at 0.8914 0.7393 0.1664
Volume 50.8 Å³ per formula unit, formation energy −129 kcal/mol

---

CaV8O8F8
Space group P1 (No. 1), 25 atoms in the conventional cell
Cell: a = 4.809 Å, b = 5.595 Å, c = 10.553 Å, α = 94.77 °, β = 91.24 °, γ = 90.07 °
Ca ×1 at 0.5223 0.1113 0.8735
V ×1 at 0.4820 0.2729 0.2720
V ×1 at 0.4926 0.5452 0.0083
V ×1 at 0.5399 0.6837 0.7030
V ×1 at 0.4908 0.9953 0.5064
V ×1 at 0.9775 0.7641 0.2408
V ×1 at 0.0137 0.2385 0.7434
V ×1 at 0.9870 0.4842 0.4735
V ×1 at 0.0247 0.0389 0.0377
O ×1 at 0.8099 0.4722 0.3129
O ×1 at 0.8043 0.7675 0.0813
O ×1 at 0.6569 0.4640 0.8167
O ×1 at 0.7056 0.7067 0.5473
O ×1 at 0.3155 0.2784 0.4323
O ×1 at 0.3506 0.9988 0.6761
O ×1 at 0.1427 0.2850 0.9367
O ×1 at 0.2019 0.0522 0.1928
F ×1 at 0.8167 0.2094 0.5628
F ×1 at 0.8598 0.9085 0.7923
F ×1 at 0.6697 0.2426 0.0837
F ×1 at 0.6919 0.9808 0.3317
F ×1 at 0.2857 0.8155 0.9418
F ×1 at 0.3019 0.5554 0.1872
F ×1 at 0.1831 0.5176 0.6540
F ×1 at 0.1871 0.7783 0.4167
Volume 282.9 Å³ per formula unit, formation energy −1537 kcal/mol

---

Cu2Re3Se6
Space group C2/c (No. 15), 88 atoms in the conventional cell
Cell: a = 16.592 Å, b = 9.458 Å, c = 12.159 Å, β = 92.66 °
Cu ×4 at 0.5000 0.0933 0.7500
Cu ×8 at 0.6197 0.3456 0.8806
Cu ×4 at 0.0000 0.8713 0.7500
Re ×8 at 0.7045 0.1851 0.6274
Re ×8 at 0.7963 0.4022 0.5789
Re ×8 at 0.8408 0.1443 0.5339
Se ×8 at 0.8382 0.2346 0.7286
Se ×8 at 0.6343 0.1118 0.8079
Se ×8 at 0.6618 0.4342 0.6623
Se ×8 at 0.5748 0.1453 0.5157
Se ×8 at 0.7571 0.4351 0.9230
Se ×8 at 0.9748 0.0318 0.5902
Volume 238.2 Å³ per formula unit, formation energy −84 kcal/mol

---

Sm5Si3O13
Space group P-3 (No. 147), 42 atoms in the conventional cell
Cell: a = 9.457 Å, c = 7.025 Å
Sm ×2 at 0.3333 0.6667 0.4987
Sm ×2 at 0.6667 0.3333 0.0004
Sm ×6 at 0.7591 0.7676 0.7490
Si ×6 at 0.9730 0.6042 0.7560
O ×2 at 0.0000 0.0000 0.7484
O ×6 at 0.5205 0.8305 0.7605
O ×6 at 0.8809 0.4061 0.7644
O ×6 at 0.0875 0.3391 0.4317
O ×6 at 0.7561 0.0940 0.9364
Volume 272.1 Å³ per formula unit, formation energy −1753 kcal/mol

---

Fe2BO4
Space group Pmn2_1 (No. 31), 28 atoms in the conventional cell
Cell: a = 3.105 Å, b = 9.225 Å, c = 9.401 Å
Fe ×2 at 0.5000 0.3552 0.1956
Fe ×2 at 0.5000 0.3679 0.5679
Fe ×2 at 0.5000 0.8654 0.9331
Fe ×2 at 0.5000 0.8538 0.3034
B ×2 at 0.0000 0.0868 0.1222
B ×2 at 0.0000 0.5861 0.3792
O ×2 at 0.0000 0.2337 0.1277
O ×2 at 0.5000 0.2667 0.8705
O ×2 at 0.5000 0.7666 0.1170
O ×2 at 0.5000 0.2564 0.3786
O ×2 at 0.0000 0.5047 0.2548
O ×2 at 0.0000 0.0077 0.2483
O ×2 at 0.0000 0.5177 0.5100
O ×2 at 0.0000 0.0161 0.9917
Volume 67.3 Å³ per formula unit, formation energy −326 kcal/mol


# K8H10P8TeO32 polymorphs (±7 meV/atom)

1) P-1, 771.1 Å³ per formula unit, energy above the lowest 0 meV/atom; a = 7.491 Å, b = 10.569 Å, c = 11.157 Å, α = 67.0 °, β = 80.2 °, γ = 71.7 °
   K: 7 to 9 O at 2.56–3.54 Å
   Te: 6 O at 1.91–1.92 Å
   P: 4 O at 1.47–1.62 Å
   H: 1 O at 0.96–0.99 Å
   O: 0 to 2 H at 0.96–0.99 Å, 0 to 1 Te at 1.91–1.92 Å, 0 to 4 K at 2.56–3.54 Å, 0 to 2 P at 1.47–1.62 Å

2) P1, 815.6 Å³ per formula unit, energy above the lowest 307 meV/atom; a = 7.447 Å, b = 10.537 Å, c = 11.818 Å, α = 112.9 °, β = 94.0 °, γ = 103.8 °
   K: 0 to 3 H at 2.60–2.90 Å, 6 to 9 O at 2.56–3.47 Å
   Te: 4 O at 1.82–2.23 Å
   P: 4 O at 1.46–1.66 Å
   H: 0 to 1 O at 0.97–1.04 Å, 0 to 3 K at 2.60–2.90 Å
   O: 0 to 1 O at 1.48 Å, 0 to 1 Te at 1.82–2.23 Å, 0 to 4 K at 2.56–3.47 Å, 0 to 2 H at 0.97–1.04 Å, 0 to 2 P at 1.46–1.66 Å


# Lowest-energy products of mixtures of solids, 0 K

2 K2Te + SiTe2 → KTe + K3SiTe3   -156 ± 30 kJ/mol
TcBr4 + TmBr3: no products of lower energy found
2 YbCl3 + Sn → SnCl2 + 2 YbCl2   -15 ± 17 kJ/mol
2 ZnSe + Th → 2 Zn + ThSe2   -229 ± 18 kJ/mol
3 PbSe2 + 4 Dy → 3 Pb + 2 Dy2Se3   -1814 ± 50 kJ/mol
7 ZnF2 + 6 BaF2 → Ba6Zn7F26   -67 ± 30 kJ/mol
2 Tc2O7 + 7 Mo → 4 Tc + 7 MoO2   -1997 ± 50 kJ/mol
WBr6 + 2 Fe → 2 FeBr2 + WBr2   -323 ± 17 kJ/mol
3 CdBr2 + 2 Lu → 3 Cd + 2 LuBr3   -621 ± 20 kJ/mol
3 GeTe + 2 Y → 3 Ge + Y2Te3   -774 ± 30 kJ/mol


# Solid-state reactions, energies at 0 K

3 K2Te + 2 LaN → 2 K3N + La2Te3   1064 ± 40 kJ/mol
Cs2Te + BaO → Cs2O + BaTe   163 ± 14 kJ/mol
Al2Te3 + 2 LuN → 2 AlN + Lu2Te3   -344 ± 30 kJ/mol
3 Li2Se + 2 ScCl3 → 6 LiCl + Sc2Se3   -246 ± 50 kJ/mol
3 Cs2O + 2 GdCl3 → 6 CsCl + Gd2O3   -1454 ± 30 kJ/mol
Ga2S3 + Nd2Se3 → Ga2Se3 + Nd2S3   -44 ± 30 kJ/mol


K2Te + CaF2 = 2 KF + CaTe
Formation energies (eV): K2Te -3.56; CaF2 -12.78; KF -5.89; CaTe -3.79.
ΔE = 2×(-5.89) + 1×(-3.79) − 1×(-3.56) − 1×(-12.78) = 0.77 ± 0.18 eV

2 SrS + HfF4 = 2 SrF2 + HfS2
Formation energies (eV): SrS -4.971; HfF4 -20.118; SrF2 -12.767; HfS2 -5.339.
ΔE = 2×(-12.767) + 1×(-5.339) − 2×(-4.971) − 1×(-20.118) ≈ -0.81 ± 0.2 eV

Na2Te + 2 KF = 2 NaF + K2Te
Formation energies (eV): Na2Te -3.3318; KF -5.8877; NaF -5.9729; K2Te -3.5568.
ΔE = 2×(-5.9729) + 1×(-3.5568) − 1×(-3.3318) − 2×(-5.8877) ≈ -0.40 ± 0.2 eV


2 K2Te + ZrO2 = 2 K2O + ZrTe2   189 ± 6 kcal/mol
2 LiI + K2Se = Li2Se + 2 KI   -39 ± 5 kcal/mol
MgS + CdTe = MgTe + CdS   18 ± 3 kcal/mol
2 Lu2S3 + 3 ZrI4 = 4 LuI3 + 3 ZrS2   2 ± 13 kcal/mol
BeBr2 + MgS = BeS + MgBr2   -19 ± 3 kcal/mol
Na2Se + SrBr2 = 2 NaBr + SrSe   -22 ± 4 kcal/mol
2 Ca3N2 + 3 ZrBr4 = 6 CaBr2 + Zr3N4   -541 ± 20 kcal/mol
2 Li3N + Sc2O3 = 3 Li2O + 2 ScN   -88 ± 10 kcal/mol
3 Rb2Se + 2 LuI3 = 6 RbI + Lu2Se3   -197 ± 12 kcal/mol
2 La2Se3 + 3 ZrTe2 = 2 La2Te3 + 3 ZrSe2   7 ± 13 kcal/mol